## Crystal structures (calculated, from a machine-learned potential, ±0.05 eV per atom)

### SiO2
Space group Fd-3c (No. 228), 576 atoms in the conventional cell, origin choice 2
Cell: a = 21.700 Å
Si ×192 at 0.5971 0.1849 0.9183
O ×192 at 0.9516 0.3405 0.1315
O ×96 at 0.0629 0.4371 0.7500
O ×96 at 0.3750 0.3750 0.2099
Volume 53.2 Å³ per formula unit, formation energy -8.19 eV per formula unit

### Sr2Ti6N2O11
Space group Cm (No. 8), 42 atoms in the conventional cell
Cell: a = 14.877 Å, b = 3.826 Å, c = 9.199 Å, β = 99.20 °
Sr ×2 at 0.4616 0.0000 0.2105; neighbours 11 O at 2.55–3.31 Å
Sr ×2 at 0.0562 0.5000 0.7543; neighbours 7 O at 2.56–3.26 Å, 3 N at 2.71–3.18 Å
Ti ×2 at 0.3809 0.5000 0.8975; neighbours 5 O at 1.92–2.06 Å, 1 N at 1.95 Å
Ti ×2 at 0.3372 0.5000 0.5698; neighbours 5 O at 1.84–2.16 Å, 1 N at 2.09 Å
Ti ×2 at 0.2708 0.5000 0.2362; neighbours 6 O at 1.78–2.15 Å
Ti ×2 at 0.2403 0.0000 0.7687; neighbours 3 N at 1.83–1.97 Å, 3 O at 2.00–2.24 Å
Ti ×2 at 0.1692 0.0000 0.4340; neighbours 6 O at 1.76–2.22 Å
Ti ×2 at 0.1257 0.0000 0.0807; neighbours 1 N at 1.80 Å, 5 O at 1.86–2.37 Å
N ×2 at 0.2697 0.5000 0.7528; neighbours 4 Ti at 1.95–2.09 Å, 1 Sr at 3.18 Å
N ×2 at 0.1624 0.0000 0.9034; neighbours 2 Ti at 1.80–1.83 Å, 2 Sr at 2.71 Å
O ×2 at 0.4406 0.5000 0.7101; neighbours 2 Ti at 1.84–2.06 Å, 2 Sr at 2.56 Å
O ×2 at 0.3764 0.5000 0.3825; neighbours 2 Ti at 1.90 Å, 2 Sr at 2.90 Å
O ×2 at 0.3375 0.5000 0.0918; neighbours 2 Ti at 1.78–2.00 Å, 2 Sr at 2.76 Å
O ×2 at 0.3700 0.0000 0.8966; neighbours 3 Ti at 1.92–2.09 Å, 2 Sr at 2.99–3.25 Å
O ×2 at 0.3073 0.0000 0.5668; neighbours 4 Ti at 1.96–2.24 Å
O ×2 at 0.2433 0.0000 0.2450; neighbours 4 Ti at 1.96–2.20 Å, 1 Sr at 3.31 Å
O ×2 at 0.2061 0.5000 0.4296; neighbours 4 Ti at 1.99–2.16 Å
O ×2 at 0.1406 0.5000 0.1256; neighbours 3 Ti at 1.96–2.04 Å, 1 Sr at 2.89 Å
O ×2 at 0.1302 0.0000 0.6125; neighbours 2 Ti at 1.83–2.00 Å, 2 Sr at 2.65 Å
O ×2 at 0.0679 0.0000 0.3061; neighbours 2 Ti at 1.76–2.37 Å, 2 Sr at 2.55 Å
O ×2 at 0.0012 0.0000 0.0137; neighbours 2 Ti at 1.86–1.93 Å, 4 Sr at 2.76–3.26 Å
Volume 258.4 Å³ per formula unit, formation energy -63.49 eV per formula unit

### EuCu2Al3
Space group P6/mmm (No. 191), 6 atoms in the conventional cell
Cell: a = 5.433 Å, c = 4.100 Å
Eu ×1 at 0.0000 0.0000 0.0000; neighbours 6 Cu at 3.14 Å, 12 Al at 3.40 Å, 2 Eu at 4.10 Å
Al ×3 at 0.5000 0.0000 0.5000; neighbours 4 Cu at 2.58 Å, 4 Al at 2.72 Å, 4 Eu at 3.40 Å
Cu ×2 at 0.3333 0.6667 0.0000; neighbours 6 Al at 2.58 Å, 3 Eu at 3.14 Å, 3 Cu at 3.14 Å
Volume 104.8 Å³ per formula unit, formation energy -2.15 eV per formula unit

---

## Crystal structure (±5 kJ/mol per atom)

LaPdBi
Space group F-43m (No. 216), 12 atoms in the conventional cell
Cell: a = 6.840 Å
La ×4 at 0.5000 0.5000 0.5000
Bi ×4 at 0.0000 0.5000 0.5000
Pd ×4 at 0.7500 0.2500 0.2500
Volume 80.0 Å³ per formula unit, formation energy -315 kJ/mol